## Relaxed crystal structures (computed, machine-learned potential, ±0.03 eV per atom)

Li2Mn3F8
Space group P2_1/c (No. 14), 52 atoms in the conventional cell
Cell: a = 5.890 Å, b = 10.161 Å, c = 10.733 Å, β = 94.60 °
Li ×4 at 0.6218 0.0559 0.7912; neighbours 4 F at 1.87–1.94 Å
Li ×4 at 0.8449 0.6454 0.8749; neighbours 4 F at 1.80–1.99 Å
Mn ×4 at 0.6203 0.3655 0.9647; neighbours 6 F at 2.06–2.16 Å
Mn ×4 at 0.8628 0.3580 0.7150; neighbours 6 F at 2.06–2.24 Å
Mn ×4 at 0.8529 0.6287 0.5532; neighbours 6 F at 2.03–2.23 Å
F ×4 at 0.6358 0.4963 0.6317; neighbours 1 Li at 1.89 Å, 2 Mn at 2.08 Å
F ×4 at 0.6404 0.2399 0.8085; neighbours 1 Li at 1.88 Å, 2 Mn at 2.09–2.12 Å
F ×4 at 0.5987 0.0118 0.6218; neighbours 1 Li at 1.87 Å, 2 Mn at 2.11–2.13 Å
F ×4 at 0.6413 0.7374 0.9639; neighbours 1 Li at 1.85 Å, 2 Mn at 2.03–2.06 Å
F ×4 at 0.8719 0.4690 0.8764; neighbours 1 Li at 1.80 Å, 2 Mn at 2.06–2.10 Å
F ×4 at 0.8930 0.9842 0.8821; neighbours 1 Li at 1.94 Å, 3 Mn at 2.17–2.24 Å
F ×4 at 0.8904 0.7220 0.7232; neighbours 1 Li at 1.84 Å, 2 Mn at 2.05–2.08 Å
F ×4 at 0.8997 0.2520 0.5457; neighbours 1 Li at 1.99 Å, 3 Mn at 2.14–2.23 Å
Volume 160.1 Å³ per formula unit, formation energy −39.16 eV per formula unit

---

Li2Mn2F7
Space group P1 (No. 1), 22 atoms in the conventional cell
Cell: a = 5.087 Å, b = 5.279 Å, c = 10.003 Å, α = 95.69 °, β = 99.43 °, γ = 98.83 °
Li ×1 at 0.7750 0.8485 0.2826; neighbours 4 F at 1.85–1.89 Å
Li ×1 at 0.7691 0.6143 0.8164; neighbours 6 F at 1.95–2.30 Å
Li ×1 at 0.2283 0.1511 0.2615; neighbours 4 F at 1.80–1.97 Å
Li ×1 at 0.1966 0.1537 0.7610; neighbours 4 F at 1.84–1.94 Å
Mn ×1 at 0.3299 0.7260 0.9822; neighbours 6 F at 1.84–2.12 Å
Mn ×1 at 0.3293 0.7233 0.4867; neighbours 6 F at 1.83–2.09 Å
Mn ×1 at 0.6826 0.2896 0.5551; neighbours 6 F at 2.00–2.18 Å
Mn ×1 at 0.6894 0.2807 0.0560; neighbours 6 F at 1.99–2.19 Å
F ×1 at 0.1408 0.8186 0.3312; neighbours 1 Mn at 1.85 Å, 2 Li at 1.88–1.97 Å
F ×1 at 0.6474 0.9190 0.4441; neighbours 1 Li at 1.86 Å, 2 Mn at 1.91–2.12 Å
F ×1 at 0.5466 0.6272 0.1348; neighbours 1 Li at 1.89 Å, 2 Mn at 1.90–2.19 Å
F ×1 at 0.6424 0.9066 0.9366; neighbours 2 Mn at 1.87–2.16 Å, 1 Li at 2.11 Å
F ×1 at 0.8723 0.1664 0.2258; neighbours 2 Li at 1.80–1.85 Å, 1 Mn at 1.99 Å
F ×1 at 0.8899 0.3011 0.7443; neighbours 2 Li at 1.84–1.96 Å, 1 Mn at 2.00 Å
F ×1 at 0.5424 0.6297 0.6394; neighbours 2 Mn at 1.88–2.18 Å, 1 Li at 1.96 Å
F ×1 at 0.4435 0.3997 0.3883; neighbours 1 Li at 1.82 Å, 2 Mn at 2.08 Å
F ×1 at 0.0161 0.5395 0.0185; neighbours 2 Mn at 1.85–2.09 Å, 1 Li at 2.30 Å
F ×1 at 0.1240 0.8283 0.8350; neighbours 1 Mn at 1.84 Å, 2 Li at 1.94 Å
F ×1 at 0.3315 0.0708 0.0982; neighbours 1 Li at 1.83 Å, 2 Mn at 2.06–2.11 Å
F ×1 at 0.4600 0.4035 0.8852; neighbours 2 Li at 1.91–2.04 Å, 2 Mn at 2.12 Å
F ×1 at 0.3239 0.0711 0.6001; neighbours 1 Li at 1.87 Å, 2 Mn at 2.07–2.14 Å
F ×1 at 0.0191 0.5315 0.5170; neighbours 2 Mn at 1.83–2.08 Å
Volume 129.8 Å³ per formula unit, formation energy −32.46 eV per formula unit

* * *

## Relaxed crystal structure

### LiMnF4
Space group Pna2_1 (No. 33), 24 atoms in the conventional cell
Cell: a = 9.358 Å, b = 5.054 Å, c = 5.506 Å
Li ×4 at 0.9835 0.0085 0.0213; neighbours 6 F at 1.91–2.14 Å
Mn ×4 at 0.1450 0.5409 0.1629; neighbours 4 F at 1.80–1.86 Å
F ×4 at 0.0158 0.2834 0.7765; neighbours 1 Mn at 1.86 Å, 2 Li at 1.96–2.04 Å
F ×4 at 0.0566 0.2398 0.2683; neighbours 1 Mn at 1.83 Å, 2 Li at 1.91 Å
F ×4 at 0.2098 0.8619 0.5225; neighbours 1 Mn at 1.81 Å, 1 Li at 1.92 Å
F ×4 at 0.1940 0.8438 0.0114; neighbours 1 Mn at 1.80 Å, 1 Li at 2.14 Å
Volume 65.1 Å³ per formula unit, formation energy -16.85 eV per formula unit